# Lowest-energy products of mixtures of solids, 0 K (calculated)

LiCl + Pt: no products of lower energy found

SrCl2 + PbCl2: no products of lower energy found

Re2O7 + As2O5: no products of lower energy found

3 Ho2O3 + Sc2O3 -> 2 Ho3ScO6
Formation energies (eV): Ho2O3 -19.568; Sc2O3 -19.925; Ho3ScO6 -39.375.
ΔE = 2×(-39.375) − 3×(-19.568) − 1×(-19.925) ≈ -0.12 ± 0.3 eV

---

Ca3N2 + PmN: no products of lower energy found
DyI3 + TlI3: no products of lower energy found
MgBr2 + Ni: no products of lower energy found
PbF4 + PuF4: no products of lower energy found
LaN + TmN: no products of lower energy found
2 KF + TiF4 = K2TiF6   −1.92 ± 0.07 eV

---

Er2S3 + Np = 2 ErS + NpS
Formation energies (kJ/mol): Er2S3 -1155.66; Np 0.00; ErS -435.69; NpS -367.77.
ΔE = 2×(-435.69) + 1×(-367.77) − 1×(-1155.66) − 1×(0.00) ≈ -83 ± 50 kJ/mol

Er2O3 + Tm2O3: no products of lower energy found

MgBr2 + Sr = Mg + SrBr2
Formation energies (kJ/mol): MgBr2 -512; Sr 0; Mg 0; SrBr2 -710.
ΔE = 1×(0) + 1×(-710) − 1×(-512) − 1×(0) = -198 ± 8 kJ/mol

---

CeF3 + SrF2: no products of lower energy found

RuF3 + CeF4: no products of lower energy found

Sm2O3 + Cs2O = 2 CsSmO2
Formation energies (kcal/mol): Sm2O3 -434; Cs2O -81; CsSmO2 -267.
ΔE = 2×(-267) − 1×(-434) − 1×(-81) = -19 ± 3 kcal/mol

2 NiF2 + U = 2 Ni + UF4
Formation energies (kcal/mol): NiF2 -157.7; U 0.0; Ni 0.0; UF4 -459.0.
ΔE = 2×(0.0) + 1×(-459.0) − 2×(-157.7) − 1×(0.0) ≈ -144 ± 3 kcal/mol

Ce2Se3 + Ni: no products of lower energy found

3 Al2O3 + 9 BaO = 2 Ba4Al2O7 + BaAl2O4
Formation energies (kcal/mol): Al2O3 -402.7; BaO -132.1; Ba4Al2O7 -967.5; BaAl2O4 -561.0.
ΔE = 2×(-967.5) + 1×(-561.0) − 3×(-402.7) − 9×(-132.1) ≈ -99 ± 13 kcal/mol

3 V2O5 + 4 Cr = 2 Cr2O3 + 3 V2O3
Formation energies (kcal/mol): V2O5 -375.2; Cr 0.0; Cr2O3 -270.9; V2O3 -295.0.
ΔE = 2×(-270.9) + 3×(-295.0) − 3×(-375.2) − 4×(0.0) ≈ -301 ± 11 kcal/mol

BaI2 + LaI3: no products of lower energy found

TcF4 + RhF3: no products of lower energy found

2 Na2S + 3 SnS2 = Na4Sn3S8
Formation energies (kcal/mol): Na2S -88.8; SnS2 -35.6; Na4Sn3S8 -316.4.
ΔE = 1×(-316.4) − 2×(-88.8) − 3×(-35.6) ≈ -32 ± 8 kcal/mol